# Lowest-energy products of mixtures of solids, 0 K (calculated, from a machine-learned potential)

5 DyF3 + 6 K ⟶ 2 Dy + 3 K2DyF5
Formation energies (kcal/mol): DyF3 -406.2; K 0.0; Dy 0.0; K2DyF5 -689.1.
ΔE = 2×(0.0) + 3×(-689.1) − 5×(-406.2) − 6×(0.0) ≈ -36 ± 12 kcal/mol

ReS2 + ThS2: no products of lower energy found

HoI3 + Co: no products of lower energy found

* * *

DyF3 + Mn: no products of lower energy found
NiO + HgO: no products of lower energy found
10 GeBr2 + 4 Pa → 9 Ge + GeBr4 + 4 PaBr4   -1951 ± 60 kJ/mol

* * *

DyF3 + Nd: no products of lower energy found
BeF2 + PtF4: no products of lower energy found
3 CdSe + 2 La = 3 Cd + La2Se3   −675 ± 30 kJ/mol

* * *

# Crystal structures (±0.03 eV per atom)

DyF3
Space group Pnma (No. 62), 16 atoms in the conventional cell
Cell: a = 6.420 Å, b = 6.879 Å, c = 4.354 Å
Dy ×4 at 0.3679 0.2500 0.4366; neighbours 9 F at 2.30–2.48 Å
F ×4 at 0.0212 0.2500 0.5854; neighbours 3 Dy at 2.30–2.48 Å
F ×8 at 0.1647 0.0638 0.1174; neighbours 3 Dy at 2.30 Å
Volume 48.1 Å³ per formula unit, formation energy -17.61 eV per formula unit

---

DyHfF7
Space group P2_1 (No. 4), 18 atoms in the conventional cell
Cell: a = 6.021 Å, b = 5.749 Å, c = 8.190 Å, β = 102.87 °
Dy ×2 at 0.3452 0.8009 0.3119; neighbours 8 F at 2.18–2.37 Å
Hf ×2 at 0.1862 0.7933 0.7747; neighbours 6 F at 1.99–2.01 Å
F ×2 at 0.5406 0.5976 0.5189; neighbours 2 Dy at 2.18–2.21 Å
F ×2 at 0.0605 0.0577 0.2343; neighbours 1 Hf at 2.00 Å, 1 Dy at 2.24 Å
F ×2 at 0.0608 0.5330 0.2443; neighbours 1 Hf at 2.01 Å, 1 Dy at 2.28 Å
F ×2 at 0.5653 0.5279 0.2080; neighbours 1 Hf at 2.00 Å, 1 Dy at 2.33 Å
F ×2 at 0.2332 0.7997 0.0231; neighbours 1 Hf at 1.99 Å, 1 Dy at 2.31 Å
F ×2 at 0.1381 0.7908 0.5259; neighbours 1 Hf at 1.99 Å, 1 Dy at 2.37 Å
F ×2 at 0.6005 0.0227 0.2084; neighbours 1 Hf at 2.00 Å, 1 Dy at 2.30 Å
Volume 138.2 Å³ per formula unit, formation energy -37.66 eV per formula unit

* * *

# Lowest-energy products of mixtures of solids, 0 K

DyF3 + Ag: no products of lower energy found
Ga2Te3 + 7 PdTe = 2 PdGa + 5 PdTe2   -26 ± 13 kcal/mol
ScF3 + DyF3: no products of lower energy found
CaS + Sc: no products of lower energy found

* * *

DyF3 + MoF6: no products of lower energy found

2 Li2S + P2S5 -> S + 2 Li2PS3
Formation energies (eV): Li2S -4.634; P2S5 -1.402; S 0.000; Li2PS3 -6.299.
ΔE = 1×(0.000) + 2×(-6.299) − 2×(-4.634) − 1×(-1.402) ≈ -1.93 ± 0.4 eV